# Crystal structures (computed, ±5 kJ/mol per atom)

### CdBr2O4
Space group P-1 (No. 2), 14 atoms in the conventional cell
Cell: a = 4.177 Å, b = 6.875 Å, c = 9.035 Å, α = 98.04 °, β = 102.27 °, γ = 104.19 °
Cd ×1 at 0.5000 0.5000 0.5000; neighbours 2 O at 2.14 Å
Cd ×1 at 0.0000 0.0000 0.0000; neighbours 4 O at 2.16–2.38 Å
Br ×2 at 0.8556 0.2046 0.4002; neighbours 2 O at 1.94–2.16 Å
Br ×2 at 0.6000 0.2818 0.8774; neighbours 2 O at 1.98–2.11 Å
O ×2 at 0.3977 0.7108 0.3552; neighbours 1 O at 1.45 Å, 1 Br at 2.11 Å, 1 Cd at 2.14 Å
O ×2 at 0.1401 0.7945 0.8378; neighbours 1 O at 1.45 Å, 1 Br at 2.16 Å, 1 Cd at 2.16 Å
O ×2 at 0.5470 0.2455 0.0852; neighbours 1 O at 1.45 Å, 1 Br at 1.98 Å, 1 Cd at 2.38 Å
O ×2 at 0.9054 0.2352 0.6207; neighbours 1 O at 1.45 Å, 1 Br at 1.94 Å
Volume 120.4 Å³ per formula unit, formation energy 0 kJ/mol

---

### Sr2VBrO4
Space group Pbcm (No. 57), 32 atoms in the conventional cell
Cell: a = 6.479 Å, b = 7.495 Å, c = 11.521 Å
Sr ×4 at 0.1169 0.2500 0.0000; neighbours 6 O at 2.55–2.60 Å, 4 Br at 3.24–4.04 Å
Sr ×4 at 0.6174 0.0340 0.2500; neighbours 6 O at 2.53–2.75 Å, 3 Br at 3.12–3.79 Å
V ×4 at 0.6180 0.2500 0.0000; neighbours 4 O at 1.70–1.72 Å
Br ×4 at 0.9378 0.3743 0.2500; neighbours 7 Sr at 3.12–4.04 Å
O ×8 at 0.5419 0.7715 0.1186; neighbours 1 V at 1.72 Å, 3 Sr at 2.53–2.60 Å
O ×8 at 0.7761 0.0741 0.0300; neighbours 1 V at 1.70 Å, 3 Sr at 2.55–2.75 Å
Volume 139.9 Å³ per formula unit, formation energy -2322 kJ/mol

---

### K2PdBr6
Space group Fm-3m (No. 225), 36 atoms in the conventional cell
Cell: a = 10.147 Å
K ×8 at 0.2500 0.2500 0.2500; neighbours 12 Br at 3.59 Å
Pd ×4 at 0.5000 0.0000 0.5000; neighbours 6 Br at 2.45 Å
Br ×24 at 0.2418 0.0000 0.0000; neighbours 1 Pd at 2.45 Å, 4 K at 3.59 Å
Volume 261.2 Å³ per formula unit, formation energy -931 kJ/mol
Same arrangement of atoms: Cs2WBr6, Rb2PtI6, Rb2TcI6, K2RuCl6

---

### Li5Fe8B8O24
Space group P1 (No. 1), 45 atoms in the conventional cell
Cell: a = 5.181 Å, b = 8.906 Å, c = 11.035 Å, α = 66.45 °, β = 77.63 °, γ = 89.60 °
Li ×1 at 0.8423 0.1630 0.6487; neighbours 4 O at 1.86–2.10 Å
Li ×1 at 0.6533 0.3165 0.3684; neighbours 4 O at 1.92–2.14 Å
Li ×1 at 0.4012 0.0502 0.9154; neighbours 4 O at 1.93–2.06 Å
Li ×1 at 0.0800 0.4283 0.1617; neighbours 4 O at 1.90–2.07 Å
Li ×1 at 0.3398 0.6715 0.6427; neighbours 4 O at 1.87–2.14 Å
Fe ×1 at 0.5973 0.2660 0.1283; neighbours 5 O at 1.96–2.14 Å
Fe ×1 at 0.9066 0.2344 0.8776; neighbours 5 O at 1.89–2.10 Å
Fe ×1 at 0.1521 0.1225 0.3819; neighbours 5 O at 1.92–2.23 Å
Fe ×1 at 0.3493 0.3438 0.6229; neighbours 5 O at 1.94–2.16 Å
Fe ×1 at 0.6399 0.6578 0.3729; neighbours 5 O at 1.85–2.13 Å
Fe ×1 at 0.8504 0.8335 0.6381; neighbours 5 O at 1.91–2.21 Å
Fe ×1 at 0.0946 0.7849 0.1404; neighbours 5 O at 1.92–2.24 Å
Fe ×1 at 0.4013 0.7220 0.8845; neighbours 5 O at 1.89–2.06 Å
B ×1 at 0.3518 0.0124 0.6348; neighbours 3 O at 1.37–1.40 Å
B ×1 at 0.1177 0.1142 0.1183; neighbours 3 O at 1.35–1.39 Å
B ×1 at 0.8507 0.5143 0.6276; neighbours 3 O at 1.34–1.40 Å
B ×1 at 0.5963 0.5980 0.1364; neighbours 3 O at 1.36–1.41 Å
B ×1 at 0.1367 0.4777 0.3770; neighbours 3 O at 1.35–1.40 Å
B ×1 at 0.4036 0.3962 0.8708; neighbours 3 O at 1.35–1.40 Å
B ×1 at 0.6396 0.9738 0.3871; neighbours 3 O at 1.36–1.39 Å
B ×1 at 0.8996 0.8985 0.8790; neighbours 3 O at 1.37–1.39 Å
O ×1 at 0.8841 0.1376 0.0737; neighbours 1 B at 1.39 Å, 2 Fe at 1.96–2.01 Å
O ×1 at 0.5428 0.1278 0.3431; neighbours 1 B at 1.39 Å, 1 Li at 1.92 Å, 2 Fe at 1.97–2.14 Å
O ×1 at 0.7843 0.0436 0.8602; neighbours 1 B at 1.38 Å, 1 Fe at 1.91 Å, 2 Li at 1.96–2.10 Å
O ×1 at 0.5041 0.1461 0.6200; neighbours 1 B at 1.37 Å, 1 Li at 1.86 Å, 1 Fe at 1.94 Å
O ×1 at 0.1056 0.0287 0.6062; neighbours 1 B at 1.37 Å, 1 Li at 1.91 Å, 2 Fe at 2.06–2.23 Å
O ×1 at 0.1983 0.2243 0.1647; neighbours 1 B at 1.38 Å, 1 Li at 1.90 Å, 2 Fe at 2.03–2.16 Å
O ×1 at 0.7177 0.4573 0.1534; neighbours 1 B at 1.36 Å, 2 Li at 1.91–2.14 Å, 1 Fe at 1.96 Å
O ×1 at 0.9430 0.3574 0.6672; neighbours 1 B at 1.40 Å, 1 Li at 1.91 Å, 2 Fe at 2.07–2.10 Å
O ×1 at 0.2892 0.2799 0.8378; neighbours 1 B at 1.40 Å, 2 Fe at 1.95–2.16 Å, 1 Li at 2.01 Å
O ×1 at 0.3844 0.4708 0.4106; neighbours 1 B at 1.40 Å, 2 Fe at 1.99–2.12 Å, 1 Li at 2.06 Å
O ×1 at 0.0218 0.3462 0.3701; neighbours 1 B at 1.35 Å, 2 Li at 1.93–2.07 Å, 1 Fe at 2.06 Å
O ×1 at 0.6314 0.3608 0.9165; neighbours 1 B at 1.37 Å, 2 Fe at 1.89–2.11 Å
O ×1 at 0.3581 0.6219 0.0914; neighbours 1 B at 1.41 Å, 1 Li at 2.03 Å, 2 Fe at 2.05–2.13 Å
O ×1 at 0.6121 0.5369 0.5858; neighbours 1 B at 1.40 Å, 1 Li at 2.01 Å, 2 Fe at 2.05–2.13 Å
O ×1 at 0.6988 0.7147 0.1707; neighbours 1 B at 1.38 Å, 2 Fe at 2.03–2.07 Å
O ×1 at 0.0162 0.6233 0.3475; neighbours 1 B at 1.38 Å, 2 Fe at 1.95–2.11 Å
O ×1 at 0.2933 0.5383 0.8572; neighbours 1 B at 1.35 Å, 1 Fe at 1.89 Å, 1 Li at 2.14 Å
O ×1 at 0.7736 0.7799 0.8568; neighbours 1 B at 1.37 Å, 2 Fe at 1.93–2.21 Å
O ×1 at 0.8673 0.9563 0.4326; neighbours 1 B at 1.36 Å, 2 Fe at 1.92–2.07 Å
O ×1 at 0.5020 0.8420 0.3903; neighbours 1 B at 1.36 Å, 1 Fe at 1.85 Å
O ×1 at 0.9904 0.6351 0.6355; neighbours 1 B at 1.34 Å, 1 Li at 1.87 Å, 1 Fe at 1.91 Å
O ×1 at 0.2666 0.9929 0.1068; neighbours 1 B at 1.35 Å, 1 Fe at 1.92 Å, 1 Li at 1.93 Å
O ×1 at 0.4476 0.8574 0.6784; neighbours 1 B at 1.40 Å, 1 Li at 1.96 Å, 2 Fe at 2.06 Å
O ×1 at 0.1427 0.8754 0.9150; neighbours 1 B at 1.39 Å, 2 Fe at 1.98–2.24 Å, 1 Li at 2.06 Å
Volume 454.2 Å³ per formula unit, formation energy -9528 kJ/mol

---

### ZrH2P2O6
Space group P-3 (No. 147), 11 atoms in the conventional cell
Cell: a = 5.365 Å, c = 5.567 Å
Zr ×1 at 0.0000 0.0000 0.0000; neighbours 6 O at 2.07 Å
P ×2 at 0.6667 0.3333 0.7075; neighbours 1 H at 1.39 Å, 3 O at 1.52 Å
H ×2 at 0.6667 0.3333 0.4585; neighbours 1 P at 1.39 Å
O ×6 at 0.3596 0.1286 0.7873; neighbours 1 P at 1.52 Å, 1 Zr at 2.07 Å
Volume 138.8 Å³ per formula unit, formation energy -2530 kJ/mol

---

### TeSeO4
Space group Cc (No. 9), 24 atoms in the conventional cell
Cell: a = 7.866 Å, b = 12.344 Å, c = 4.330 Å, β = 121.64 °
Te ×4 at 0.9975 0.1126 0.7436; neighbours 5 O at 1.89–2.24 Å
Se ×4 at 0.0120 0.3792 0.0250; neighbours 3 O at 1.68–1.76 Å
O ×4 at 0.9783 0.0478 0.1210; neighbours 2 Te at 1.89–2.04 Å
O ×4 at 0.3284 0.0934 0.0977; neighbours 1 Se at 1.68 Å, 1 Te at 2.24 Å
O ×4 at 0.9853 0.2461 0.0712; neighbours 1 Se at 1.68 Å, 1 Te at 2.21 Å
O ×4 at 0.1991 0.3765 0.9193; neighbours 1 Se at 1.76 Å, 1 Te at 2.01 Å
Volume 89.5 Å³ per formula unit, formation energy -562 kJ/mol